Formation energy in eV per formula unit of MgAX, P-62m (calculated, ±0.05 eV per atom)

| A \ X | Ga | In | Tl |
| --- | --- | --- | --- |
| La | -1.61 |  | -1.56 |
| Pr | -1.65 | -1.54 |  |
| Nd | -1.65 | -1.53 |  |
| Gd | -1.63 | -1.47 |  |
| Tb | -1.65 |  | -1.45 |
| Ho | -1.66 | -1.44 | -1.41 |
| Er | -1.64 | -1.41 |  |
| Lu |  | -1.25 | -1.27 |